## Relaxed crystal structures (computed, from a machine-learned potential, ±5 kJ/mol per atom)

### AuH18N6Cl
Space group Pbcn (No. 60), 104 atoms in the conventional cell
Cell: a = 12.136 Å, b = 12.573 Å, c = 6.294 Å
H ×8 at 0.8064 0.4127 0.5480
H ×8 at 0.9060 0.3215 0.5826
H ×8 at 0.8684 0.3577 0.3442
H ×8 at 0.2221 0.3890 0.4729
H ×8 at 0.2447 0.2738 0.3600
H ×8 at 0.1440 0.2859 0.5340
H ×8 at 0.6163 0.5210 0.6641
H ×8 at 0.6064 0.4127 0.5243
H ×8 at 0.6538 0.4075 0.7658
Au ×4 at 0.0000 0.5000 0.5000
N ×8 at 0.8817 0.3856 0.4935
N ×8 at 0.2220 0.3093 0.4983
N ×8 at 0.6555 0.4515 0.6303
Cl ×4 at 0.0000 0.1886 0.7500
Volume 240.1 Å³ per formula unit, formation energy -836 kJ/mol

### AuH9Cl4O4
Space group P1 (No. 1), 18 atoms in the conventional cell
Cell: a = 4.438 Å, b = 6.463 Å, c = 9.165 Å, α = 107.73 °, β = 97.41 °, γ = 91.64 °
H ×1 at 0.8303 0.6450 0.1986
H ×1 at 0.1003 0.3633 0.8039
H ×1 at 0.2223 0.7504 0.3913
H ×1 at 0.5834 0.7364 0.3945
H ×1 at 0.7057 0.2527 0.6098
H ×1 at 0.3474 0.2674 0.6065
H ×1 at 0.8771 0.4714 0.2825
H ×1 at 0.0527 0.5362 0.7198
H ×1 at 0.4629 0.9954 0.4998
Au ×1 at 0.9648 0.0045 0.0019
Cl ×1 at 0.9190 0.1185 0.2589
Cl ×1 at 0.0102 0.8904 0.7447
Cl ×1 at 0.2669 0.3106 0.0333
Cl ×1 at 0.6633 0.6982 0.9708
O ×1 at 0.8716 0.6277 0.3009
O ×1 at 0.0586 0.3802 0.7016
O ×1 at 0.4225 0.8061 0.4534
O ×1 at 0.5066 0.1950 0.5481
Volume 247.7 Å³ per formula unit, formation energy -1614 kJ/mol

### K2InAuCl6
Space group Fm-3m (No. 225), 40 atoms in the conventional cell
Cell: a = 10.284 Å
K ×8 at 0.2500 0.7500 0.2500
In ×4 at 0.5000 0.0000 0.5000
Au ×4 at 0.5000 0.0000 0.0000
Cl ×24 at 0.2422 0.0000 0.0000
Volume 271.9 Å³ per formula unit, formation energy -1347 kJ/mol

### AuIrN5Cl6
Space group P1 (No. 1), 26 atoms in the conventional cell
Cell: a = 8.093 Å, b = 8.849 Å, c = 10.540 Å, α = 71.63 °, β = 75.03 °, γ = 63.86 °
Ir ×1 at 0.7963 0.6054 0.7581
Ir ×1 at 0.1173 0.3609 0.2977
Au ×1 at 0.9885 0.9035 0.9940
Au ×1 at 0.5728 0.5445 0.4835
N ×1 at 0.8856 0.7410 0.8020
N ×1 at 0.9718 0.4141 0.7508
N ×1 at 0.0303 0.2833 0.2182
N ×1 at 0.9909 0.6005 0.2830
N ×1 at 0.6626 0.5588 0.9456
N ×1 at 0.3365 0.3748 0.1685
N ×1 at 0.4079 0.2424 0.7462
N ×1 at 0.4642 0.1131 0.7259
N ×1 at 0.4826 0.9626 0.1985
N ×1 at 0.6209 0.9448 0.2116
Cl ×1 at 0.5964 0.5140 0.2754
Cl ×1 at 0.5369 0.5671 0.7043
Cl ×1 at 0.1104 0.7306 0.1958
Cl ×1 at 0.8686 0.0893 0.8074
Cl ×1 at 0.7977 0.7881 0.5469
Cl ×1 at 0.3122 0.1831 0.4539
Cl ×1 at 0.2734 0.7281 0.4749
Cl ×1 at 0.8714 0.3391 0.5046
Cl ×1 at 0.8852 0.7000 0.9847
Cl ×1 at 0.1040 0.0862 0.0072
Cl ×1 at 0.4772 0.7467 0.9508
Cl ×1 at 0.3383 0.3779 0.0103
Volume 318.3 Å³ per formula unit, formation energy 631 kJ/mol

### K3AuCl6
Space group Fm-3m (No. 225), 40 atoms in the conventional cell
Cell: a = 10.634 Å
K ×8 at 0.2500 0.2500 0.7500
K ×4 at 0.0000 0.5000 0.0000
Au ×4 at 0.5000 0.5000 0.0000
Cl ×24 at 0.7301 0.5000 0.0000
Volume 300.7 Å³ per formula unit, formation energy -1269 kJ/mol

### K2LaAuCl6
Space group Fm-3m (No. 225), 40 atoms in the conventional cell
Cell: a = 10.836 Å
K ×8 at 0.2500 0.7500 0.2500
La ×4 at 0.5000 0.0000 0.5000
Au ×4 at 0.5000 0.0000 0.0000
Cl ×24 at 0.2525 0.0000 0.0000
Volume 318.1 Å³ per formula unit, formation energy -1781 kJ/mol